# Polymorphs of ZrRu2Sb (calculated, machine-learned potential, ±0.6 kcal/mol)

A) Fm-3m, 65.8 Å³ per formula unit, relative energy 0.0 kcal/mol; a = 6.409 Å
   Zr (0.000, 0.000, 0.500): 8 Ru at 2.78 Å, 6 Sb at 3.20 Å
   Sb (0.500, 0.000, 0.500): 8 Ru at 2.78 Å, 6 Zr at 3.20 Å
   Ru (0.250, 0.750, 0.250): 4 Sb at 2.78 Å, 4 Zr at 2.78 Å, 6 Ru at 3.20 Å
B) Cm, 67.6 Å³ per formula unit, relative energy 11.8 kcal/mol; a = 9.612 Å, b = 3.265 Å, c = 4.474 Å, β = 105.7 °
   Zr (0.995, 0.000, 0.939): 7 Ru at 2.71–2.79 Å, 4 Sb at 3.08–3.18 Å, 2 Zr at 3.26 Å
   Sb (0.756, 0.000, 0.312): 7 Ru at 2.73–2.79 Å, 4 Zr at 3.08–3.18 Å, 2 Sb at 3.26 Å
   Ru (0.756, 0.500, 0.818): 3 Zr at 2.71–2.75 Å, 4 Sb at 2.75–2.79 Å, 6 Ru at 3.05–3.26 Å
   Ru (0.992, 0.500, 0.432): 3 Sb at 2.73 Å, 4 Zr at 2.75–2.79 Å, 6 Ru at 3.05–3.26 Å